# Relaxed crystal structures (calculated, from a machine-learned potential, ±3 kJ/mol per atom)

### BaSrFe2O6
Space group P4/mmm (No. 123), 10 atoms in the conventional cell
Cell: a = 3.875 Å, c = 7.738 Å
Ba ×1 at 0.0000 0.0000 0.5000; neighbours 12 O at 2.74–2.79 Å
Sr ×1 at 0.0000 0.0000 0.0000; neighbours 12 O at 2.69–2.74 Å
Fe ×2 at 0.5000 0.5000 0.7546; neighbours 6 O at 1.90–1.97 Å
O ×1 at 0.5000 0.5000 0.0000; neighbours 2 Fe at 1.90 Å, 4 Sr at 2.74 Å
O ×1 at 0.5000 0.5000 0.5000; neighbours 2 Fe at 1.97 Å, 4 Ba at 2.74 Å
O ×4 at 0.5000 0.0000 0.7592; neighbours 2 Fe at 1.94 Å, 2 Sr at 2.69 Å, 2 Ba at 2.79 Å
Volume 116.2 Å³ per formula unit, formation energy -2141 kJ/mol
Same arrangement of atoms: BaEuZr2O6, KNaW2O6, BaCo2LaO6, BaCo2NdO6

### Ho2TeO2
Space group P-3m1 (No. 164), 5 atoms in the conventional cell
Cell: a = 3.866 Å, c = 7.127 Å
Ho ×2 at 0.3333 0.6667 0.3040; neighbours 4 O at 2.25–2.30 Å, 3 Te at 3.11 Å
Te ×1 at 0.0000 0.0000 0.0000; neighbours 6 Ho at 3.11 Å
O ×2 at 0.3333 0.6667 0.6196; neighbours 4 Ho at 2.25–2.30 Å
Volume 92.3 Å³ per formula unit, formation energy -1540 kJ/mol
Same arrangement of atoms: Sm2SeO2, Pr2SeO2, Dy2SeO2, Yb2TeO2

### Fe2TeO5
Space group P2_1/c (No. 14), 32 atoms in the conventional cell
Cell: a = 7.635 Å, b = 4.930 Å, c = 10.769 Å, β = 103.06 °
Fe ×4 at 0.8168 0.5434 0.4074; neighbours 6 O at 1.94–2.08 Å
Fe ×4 at 0.9675 0.9343 0.6319; neighbours 6 O at 1.90–2.14 Å
Te ×4 at 0.3586 0.5515 0.3366; neighbours 3 O at 1.87–1.93 Å
O ×4 at 0.9070 0.3775 0.2703; neighbours 3 Fe at 1.90–1.98 Å
O ×4 at 0.2616 0.2107 0.9368; neighbours 1 Te at 1.93 Å, 2 Fe at 2.06–2.08 Å
O ×4 at 0.0523 0.7497 0.9836; neighbours 4 Fe at 1.98–2.07 Å
O ×4 at 0.5775 0.3714 0.3433; neighbours 1 Te at 1.88 Å, 1 Fe at 1.99 Å
O ×4 at 0.2324 0.1020 0.6841; neighbours 1 Te at 1.87 Å, 2 Fe at 2.00–2.14 Å
Volume 98.7 Å³ per formula unit, formation energy -1157 kJ/mol

### LiMn2B2O6
Space group Cc (No. 9), 132 atoms in the conventional cell
Cell: a = 15.372 Å, b = 9.039 Å, c = 10.148 Å, β = 90.16 °
Li ×4 at 0.7075 0.0113 0.6729; neighbours 4 O at 1.85–2.24 Å
Li ×4 at 0.9557 0.9910 0.9145; neighbours 4 O at 1.89–2.05 Å
Li ×4 at 0.3855 0.0214 0.6677; neighbours 4 O at 1.85–2.02 Å
Mn ×4 at 0.5409 0.2053 0.1254; neighbours 6 O at 1.89–2.66 Å
Mn ×4 at 0.6272 0.2979 0.8764; neighbours 5 O at 1.89–2.05 Å
Mn ×4 at 0.7727 0.1736 0.3799; neighbours 5 O at 1.91–2.00 Å
Mn ×4 at 0.2155 0.1420 0.1220; neighbours 5 O at 2.00–2.30 Å
Mn ×4 at 0.3962 0.3524 0.6346; neighbours 5 O at 2.01–2.20 Å
Mn ×4 at 0.4457 0.1512 0.3898; neighbours 5 O at 1.99–2.49 Å
B ×4 at 0.6067 0.3558 0.3653; neighbours 3 O at 1.34–1.40 Å
B ×4 at 0.5541 0.1405 0.6422; neighbours 3 O at 1.34–1.42 Å
B ×4 at 0.7870 0.1635 0.8732; neighbours 3 O at 1.35–1.40 Å
B ×4 at 0.2273 0.1864 0.6299; neighbours 3 O at 1.32–1.40 Å
B ×4 at 0.3827 0.3207 0.1107; neighbours 3 O at 1.34–1.41 Å
B ×4 at 0.4421 0.1850 0.8771; neighbours 3 O at 1.33–1.40 Å
O ×4 at 0.5236 0.1989 0.9378; neighbours 1 B at 1.40 Å, 2 Mn at 1.92 Å
O ×4 at 0.6009 0.2617 0.6957; neighbours 1 B at 1.42 Å, 2 Mn at 1.91–2.10 Å
O ×4 at 0.5584 0.2414 0.3067; neighbours 1 B at 1.40 Å, 2 Mn at 1.89–2.09 Å
O ×4 at 0.6474 0.2968 0.0660; neighbours 1 B at 1.40 Å, 2 Mn at 1.93–1.95 Å
O ×4 at 0.5894 0.0057 0.6383; neighbours 1 B at 1.34 Å, 1 Li at 1.85 Å, 1 Mn at 2.05 Å
O ×4 at 0.7602 0.1862 0.1910; neighbours 1 B at 1.40 Å, 2 Mn at 1.93–2.20 Å, 1 Li at 1.97 Å
O ×4 at 0.0752 0.0066 0.8738; neighbours 1 B at 1.34 Å, 1 Li at 1.89 Å, 1 Mn at 2.05 Å
O ×4 at 0.7412 0.0368 0.8562; neighbours 1 B at 1.35 Å, 1 Li at 1.94 Å, 1 Mn at 1.98 Å
O ×4 at 0.7951 0.1714 0.5693; neighbours 1 B at 1.41 Å, 2 Mn at 1.95–2.15 Å, 1 Li at 2.24 Å
O ×4 at 0.1863 0.1822 0.9202; neighbours 1 B at 1.39 Å, 2 Mn at 1.91–2.13 Å
O ×4 at 0.2477 0.2020 0.3374; neighbours 1 B at 1.40 Å, 2 Mn at 1.89–2.30 Å
O ×4 at 0.9361 0.0617 0.6086; neighbours 1 B at 1.34 Å, 2 Mn at 2.01–2.66 Å, 1 Li at 2.05 Å
O ×4 at 0.2698 0.0590 0.6296; neighbours 1 B at 1.32 Å, 1 Li at 1.85 Å, 1 Mn at 2.00 Å
O ×4 at 0.3702 0.3360 0.4233; neighbours 1 B at 1.38 Å, 1 Li at 2.04 Å, 2 Mn at 2.06–2.19 Å
O ×4 at 0.4007 0.3175 0.8455; neighbours 1 B at 1.39 Å, 1 Li at 1.91 Å, 2 Mn at 2.00–2.16 Å
O ×4 at 0.4161 0.1843 0.1502; neighbours 1 B at 1.39 Å, 1 Li at 1.93 Å, 2 Mn at 1.94–2.49 Å
O ×4 at 0.4078 0.0540 0.8497; neighbours 1 B at 1.33 Å, 1 Li at 1.90 Å, 1 Mn at 1.99 Å
O ×4 at 0.4713 0.1685 0.5939; neighbours 1 B at 1.39 Å, 1 Li at 2.02 Å, 2 Mn at 2.07–2.11 Å
Volume 117.5 Å³ per formula unit, formation energy -2525 kJ/mol